Crystal structure (computed, from a machine-learned potential, ±0.03 eV per atom)

### Mg6FeTiO8
Space group P4/mmm (No. 123), 16 atoms in the conventional cell
Cell: a = 4.236 Å, c = 8.489 Å
Mg ×1 at 0.5000 0.5000 0.0000; neighbours 6 O at 2.12 Å
Mg ×1 at 0.5000 0.5000 0.5000; neighbours 6 O at 2.12 Å
Mg ×4 at 0.0000 0.5000 0.2472; neighbours 6 O at 2.10–2.15 Å
Ti ×1 at 0.0000 0.0000 0.5000; neighbours 6 O at 2.12 Å
Fe ×1 at 0.0000 0.0000 0.0000; neighbours 6 O at 2.12 Å
O ×2 at 0.0000 0.0000 0.2497; neighbours 4 Mg at 2.12 Å, 1 Fe at 2.12 Å, 1 Ti at 2.12 Å
O ×2 at 0.5000 0.5000 0.2498; neighbours 6 Mg at 2.12 Å
O ×2 at 0.0000 0.5000 0.0000; neighbours 4 Mg at 2.10–2.12 Å, 2 Fe at 2.12 Å
O ×2 at 0.0000 0.5000 0.5000; neighbours 4 Mg at 2.12–2.15 Å, 2 Ti at 2.12 Å
Volume 152.3 Å³ per formula unit, formation energy -44.30 eV per formula unit
Same arrangement of atoms: CaMg6TiO8, Mg6ZnVO8, SrMg6NbO8, SrCaMg6O8